## Relaxed crystal structure (computed, ±0.03 eV per atom)

MgCu2Pd2O4
Space group P1 (No. 1), 9 atoms in the conventional cell
Cell: a = 3.820 Å, b = 4.898 Å, c = 5.911 Å, α = 106.33 °, β = 91.99 °, γ = 92.09 °
Mg ×1 at 0.3040 0.9453 0.8087; neighbours 4 O at 2.00–2.21 Å
Cu ×1 at 0.4474 0.9253 0.2029; neighbours 2 O at 1.83–1.85 Å, 2 Cu at 2.39–2.42 Å
Cu ×1 at 0.9605 0.0206 0.4601; neighbours 2 O at 1.84–1.87 Å, 2 Cu at 2.39–2.42 Å
Pd ×1 at 0.5135 0.4751 0.4628; neighbours 4 O at 1.98–2.13 Å
Pd ×1 at 0.9919 0.4847 0.9620; neighbours 4 O at 2.02–2.08 Å
O ×1 at 0.7605 0.6786 0.2640; neighbours 2 Cu at 1.83–1.87 Å, 2 Pd at 1.98–2.02 Å
O ×1 at 0.2431 0.2367 0.1439; neighbours 1 Cu at 1.85 Å, 2 Pd at 2.07–2.13 Å, 1 Mg at 2.12 Å
O ×1 at 0.2549 0.2784 0.6784; neighbours 1 Cu at 1.84 Å, 1 Mg at 2.00 Å, 2 Pd at 2.02–2.06 Å
O ×1 at 0.7741 0.7366 0.7672; neighbours 2 Pd at 2.08 Å, 2 Mg at 2.09–2.21 Å
Volume 105.9 Å³ per formula unit, formation energy −7.65 eV per formula unit


## Crystal structures of PdCu (±7 meV/atom)

A) Pm-3m, 26.1 Å³ per formula unit, relative energy 0 meV/atom; a = 2.967 Å
   Cu (0.000, 0.000, 0.000): 8 Pd at 2.57 Å, 6 Cu at 2.97 Å
   Pd (0.500, 0.500, 0.500): 8 Cu at 2.57 Å, 6 Pd at 2.97 Å
B) R-3m, 26.4 Å³ per formula unit, relative energy 39 meV/atom; a = 2.689 Å, c = 12.658 Å
   Cu (0.667, 0.333, 0.333): 6 Pd at 2.62 Å, 6 Cu at 2.69 Å
   Pd (0.333, 0.667, 0.167): 6 Cu at 2.62 Å, 6 Pd at 2.69 Å


## Pd2CuZ in Fm-3m (No. 225): Z = Al, Ga and In (±1.2 kcal/mol per atom)

compound: Pd2CuAl, Pd2CuGa, Pd2CuIn
a (Å): 5.984, 5.995, 6.187
volume per formula unit (Å³): 53.6, 53.9, 59.2
formation energy (kcal/mol): -62, -53, -48


## Crystal structures of MgCu2Pd2O4 (±6 kJ/mol)

A) P1, 105.9 Å³ per formula unit, energy above the lowest 0.0 kJ/mol; a = 3.820 Å, b = 4.898 Å, c = 5.911 Å, α = 106.3 °, β = 92.0 °, γ = 92.1 °
   Mg: 4 O at 2.00–2.21 Å
   Cu: 2 O at 1.83–1.87 Å, 2 Cu at 2.39–2.42 Å
   Pd: 4 O at 1.98–2.13 Å
   O: 0 to 2 Cu at 1.83–1.87 Å, 2 Pd at 1.98–2.13 Å, 0 to 2 Mg at 2.00–2.21 Å

B) P-1, 137.9 Å³ per formula unit, energy above the lowest 4.4 kJ/mol; a = 5.602 Å, b = 5.652 Å, c = 5.832 Å, α = 118.4 °, β = 117.7 °, γ = 90.0 °
   Mg: 4 O at 1.99–2.02 Å
   Cu: 2 to 4 O at 1.82–1.92 Å
   Pd: 2 to 4 O at 2.00–2.03 Å
   O: 1 to 2 Cu at 1.82–1.92 Å, 1 Mg at 1.99–2.02 Å, 1 to 2 Pd at 2.00–2.03 Å

C) P-1, 138.0 Å³ per formula unit, energy above the lowest 12.7 kJ/mol; a = 5.580 Å, b = 5.633 Å, c = 5.728 Å, α = 116.9 °, β = 117.1 °, γ = 90.1 °
   Mg: 4 O at 2.02–2.05 Å
   Cu: 2 to 4 O at 1.83–1.98 Å
   Pd: 2 to 4 O at 1.98–2.03 Å
   O: 1 to 2 Cu at 1.83–1.98 Å, 1 to 2 Pd at 1.98–2.03 Å, 1 Mg at 2.02–2.05 Å


## Mixtures of solids and their lowest-energy products at 0 K

PdF4 + RuF4 = PdF3 + RuF5   -0.62 ± 0.07 eV
AgCl + PaCl5: no products of lower energy found
Li2Te + Sm = 2 Li + SmTe   -0.18 ± 0.15 eV
2 K2O + Th = 4 K + ThO2   -5.53 ± 0.14 eV
Sc2Se3 + Pm2Se3: no products of lower energy found
Dy2Se3 + PbSe: no products of lower energy found
BaBr2 + AsBr3: no products of lower energy found
Er2Se3 + Rh2Se3: no products of lower energy found
ThO2 + EuO: no products of lower energy found
AuCl3 + Al = Au + AlCl3   -6.11 ± 0.1 eV


2 PdF2 + Hf ⟶ 2 Pd + HfF4   -1220 ± 13 kJ/mol
HoCl3 + GaCl3: no products of lower energy found
EuSe + Sc: no products of lower energy found


## Crystal structures of PdF2 (±1.9 kJ/mol)

A) Pa-3, 37.3 Å³ per formula unit, relative energy 0.0 kJ/mol
   Pd: 6 F at 2.17 Å
   F: 3 Pd at 2.17 Å
B) P4_2/mnm, 41.5 Å³ per formula unit, relative energy 2.4 kJ/mol
   Pd: 6 F at 2.15 Å
   F: 3 Pd at 2.15 Å


## Mixtures of solids and their lowest-energy products at 0 K

PdF2 + ZnF2: no products of lower energy found

SrTe + Pd: no products of lower energy found

CaS + Ho: no products of lower energy found

YbCl3 + NdCl3: no products of lower energy found


5 PdF2 + 2 Ta = 5 Pd + 2 TaF5
Formation energies (eV): PdF2 -3.736; Ta 0.000; Pd 0.000; TaF5 -19.937.
ΔE = 5×(0.000) + 2×(-19.937) − 5×(-3.736) − 2×(0.000) ≈ -21.19 ± 0.3 eV

CaBr2 + Rh: no products of lower energy found

Co2S3 + Bi: no products of lower energy found

UO3 + 2 Ce = U + Ce2O3
Formation energies (eV): UO3 -12.88; Ce 0.00; U 0.00; Ce2O3 -18.76.
ΔE = 1×(0.00) + 1×(-18.76) − 1×(-12.88) − 2×(0.00) = -5.88 ± 0.12 eV

ThO2 + Pm: no products of lower energy found

HfF4 + In: no products of lower energy found


PdF4 + SiF4: no products of lower energy found
TbI3 + HgI2: no products of lower energy found
TaF5 + LuF3: no products of lower energy found
5 SnO2 + 4 Nb = 5 Sn + 2 Nb2O5   -226 ± 9 kcal/mol
RuCl3 + MoCl4: no products of lower energy found
3 CdBr2 + 2 Tm = 3 Cd + 2 TmBr3   -153 ± 5 kcal/mol
3 MoS2 + 4 La = 3 Mo + 2 La2S3   -375 ± 10 kcal/mol
3 SbF5 + 5 Eu = 3 Sb + 5 EuF3   -957 ± 10 kcal/mol
Li2O + Cr: no products of lower energy found
CoF3 + FeF2 = CoF2 + FeF3   -40 ± 1.2 kcal/mol